Polymorphs of TlCaF3 (calculated, ±7 meV/atom)

1) R3m, 88.0 Å³ per formula unit, energy above the lowest 4 meV/atom; a = 6.284 Å, c = 7.717 Å
   Ca (0.333, 0.667, 0.175): 6 F at 2.22–2.24 Å
   Tl (0.333, 0.667, 0.639): 3 F at 2.75 Å
   F (0.175, 0.825, 0.362): 2 Ca at 2.22–2.24 Å, 1 Tl at 2.75 Å

2) Amm2, 87.9 Å³ per formula unit, energy above the lowest 4 meV/atom; a = 4.437 Å, b = 6.280 Å, c = 6.307 Å
   Ca (0.500, 0.000, 0.508): 6 F at 2.21–2.25 Å
   Tl (0.000, 0.000, 0.049): 5 F at 2.70–2.92 Å
   F (0.500, 0.765, 0.239): 2 Ca at 2.21–2.25 Å, 2 Tl at 2.92 Å
   F (0.000, 0.000, 0.477): 2 Ca at 2.23 Å, 1 Tl at 2.70 Å

3) R3c, 86.6 Å³ per formula unit, energy above the lowest 0 meV/atom; a = 6.268 Å, c = 15.266 Å
   Ca (0.333, 0.667, 0.674): 6 F at 2.23 Å
   Tl (0.333, 0.667, 0.932): 6 F at 2.81–2.95 Å
   F (0.992, 0.549, 0.252): 2 Ca at 2.23 Å, 2 Tl at 2.81–2.95 Å


Polymorphs of TlCdF3 (±3 kJ/mol)

1) Pbam, 83.2 Å³ per formula unit, relative energy 0.0 kJ/mol; a = 6.156 Å, b = 12.455 Å, c = 8.684 Å
   Tl (0.750, 0.378, 0.000): 5 F at 2.78–2.88 Å
   Tl (0.754, 0.372, 0.500): 6 F at 2.78–2.99 Å
   Cd (0.249, 0.375, 0.750): 6 F at 2.20 Å
   F (0.252, 0.345, 0.000): 2 Cd at 2.20 Å, 1 Tl at 2.78 Å
   F (0.234, 0.405, 0.500): 2 Cd at 2.20 Å, 2 Tl at 2.78–2.99 Å
   F (0.495, 0.248, 0.715): 2 Cd at 2.21 Å, 2 Tl at 2.81–2.89 Å
   F (0.500, 0.000, 0.789): 2 Cd at 2.21 Å, 2 Tl at 2.83 Å
   F (0.500, 0.500, 0.781): 2 Cd at 2.21 Å, 2 Tl at 2.88 Å

2) Cm, 84.5 Å³ per formula unit, relative energy 2.6 kJ/mol; a = 6.206 Å, b = 6.203 Å, c = 4.392 Å, β = 90.1 °
   Tl (0.473, 0.500, 0.041): 3 F at 2.80–2.84 Å
   Cd (0.994, 0.500, 0.512): 6 F at 2.18–2.22 Å
   F (0.256, 0.259, 0.483): 2 Cd at 2.19–2.21 Å, 1 Tl at 2.80 Å
   F (0.016, 0.500, 0.007): 2 Cd at 2.18–2.22 Å, 1 Tl at 2.84 Å

3) P1, 84.5 Å³ per formula unit, relative energy 2.6 kJ/mol; a = 4.387 Å, b = 4.388 Å, c = 4.392 Å, α = 89.9 °, β = 89.9 °, γ = 89.9 °
   Tl (0.013, 0.029, 0.037): 3 F at 2.79–2.83 Å
   Cd (0.492, 0.505, 0.508): 6 F at 2.18–2.22 Å
   F (0.473, 0.001, 0.480): 2 Cd at 2.18–2.22 Å, 1 Tl at 2.81 Å
   F (0.989, 0.483, 0.481): 2 Cd at 2.18–2.21 Å, 1 Tl at 2.79 Å
   F (0.472, 0.481, 0.004): 2 Cd at 2.18–2.22 Å, 1 Tl at 2.83 Å